## Crystal structures of CuFe2V3O12 (calculated, machine-learned potential, ±3 kcal/mol)

A) P-1, 230.4 Å³ per formula unit, relative energy 0.0 kcal/mol
   V: 4 O at 1.58–1.82 Å
   Fe: 6 O at 1.81–2.22 Å
   Cu: 5 O at 1.89–2.29 Å
   O: 1 V at 1.58–1.82 Å, 0 to 2 Fe at 1.81–2.22 Å, 0 to 1 Cu at 1.89–2.29 Å

B) P-1, 229.5 Å³ per formula unit, relative energy 0.3 kcal/mol
   V: 4 to 5 O at 1.59–2.70 Å
   Fe: 6 O at 1.87–2.17 Å
   Cu: 5 O at 1.78–2.33 Å
   O: 1 to 2 V at 1.59–2.70 Å, 0 to 2 Fe at 1.87–2.17 Å, 0 to 1 Cu at 1.78–2.33 Å

---

## Relaxed crystal structures (±5 kJ/mol per atom)

MgCuV5O12
Space group P1 (No. 1), 19 atoms in the conventional cell
Cell: a = 5.301 Å, b = 6.417 Å, c = 6.677 Å, α = 82.78 °, β = 81.00 °, γ = 82.01 °
Mg ×1 at 0.7197 0.6812 0.3043; neighbours 7 O at 2.09–2.51 Å
V ×1 at 0.2398 0.9173 0.0825; neighbours 6 O at 1.92–2.19 Å
V ×1 at 0.8202 0.6063 0.8421; neighbours 5 O at 1.62–2.19 Å
V ×1 at 0.3009 0.8200 0.6099; neighbours 4 O at 1.69–1.77 Å
V ×1 at 0.6838 0.1590 0.3835; neighbours 5 O at 1.61–2.22 Å
V ×1 at 0.2134 0.4050 0.1846; neighbours 4 O at 1.67–1.74 Å
Cu ×1 at 0.7429 0.0663 0.9151; neighbours 5 O at 1.96–2.37 Å
O ×1 at 0.5988 0.7803 0.0207; neighbours 2 V at 1.89–1.99 Å, 1 Cu at 2.08 Å, 1 Mg at 2.09 Å
O ×1 at 0.8089 0.3577 0.9220; neighbours 1 V at 1.62 Å, 1 Cu at 1.96 Å
O ×1 at 0.1743 0.9762 0.7973; neighbours 2 V at 1.70–1.97 Å, 1 Cu at 2.32 Å
O ×1 at 0.5853 0.6584 0.6379; neighbours 2 V at 1.73–1.95 Å, 1 Mg at 2.22 Å
O ×1 at 0.6618 0.0952 0.6266; neighbours 1 V at 1.61 Å, 1 Cu at 2.02 Å
O ×1 at 0.0749 0.6601 0.6054; neighbours 2 V at 1.69–1.94 Å
O ×1 at 0.9370 0.3635 0.3486; neighbours 2 V at 1.72–1.97 Å, 1 Mg at 2.21 Å
O ×1 at 0.3934 0.9475 0.3629; neighbours 3 V at 1.77–2.22 Å, 1 Mg at 2.28 Å
O ×1 at 0.4636 0.4287 0.3158; neighbours 2 V at 1.73–1.99 Å, 1 Mg at 2.24 Å
O ×1 at 0.9067 0.9526 0.2456; neighbours 2 V at 1.88–1.92 Å, 1 Mg at 2.09 Å
O ×1 at 0.1063 0.6346 0.0371; neighbours 3 V at 1.74–2.19 Å, 1 Mg at 2.51 Å
O ×1 at 0.3184 0.2101 0.0381; neighbours 2 V at 1.67–1.96 Å, 1 Cu at 2.37 Å
Volume 220.9 Å³ per formula unit, formation energy -4190 kJ/mol

Ba2CuMn2F14
Space group C2/c (No. 15), 76 atoms in the conventional cell
Cell: a = 13.931 Å, b = 5.147 Å, c = 14.849 Å, β = 91.11 °
Ba ×8 at 0.1693 0.0595 0.3733; neighbours 13 F at 2.54–3.51 Å
Mn ×8 at 0.1314 0.0113 0.1222; neighbours 6 F at 1.76–1.84 Å
Cu ×4 at 0.0000 0.5000 0.0000; neighbours 6 F at 1.82–2.35 Å
F ×8 at 0.0139 0.0641 0.6556; neighbours 1 Mn at 1.76 Å, 1 Ba at 2.66 Å
F ×8 at 0.1378 0.2777 0.5508; neighbours 1 Mn at 1.83 Å, 1 Cu at 2.35 Å, 2 Ba at 2.91–3.01 Å
F ×8 at 0.2489 0.5812 0.4174; neighbours 1 Mn at 1.81 Å, 3 Ba at 2.77–3.37 Å
F ×8 at 0.0596 0.4488 0.3938; neighbours 1 Cu at 1.82 Å, 2 Ba at 2.54–3.51 Å
F ×8 at 0.1846 0.8243 0.2128; neighbours 1 Mn at 1.80 Å, 2 Ba at 2.68–2.78 Å
F ×8 at 0.1380 0.2899 0.1916; neighbours 1 Mn at 1.77 Å, 2 Ba at 2.97–3.19 Å
F ×8 at 0.4158 0.3169 0.9776; neighbours 1 Mn at 1.84 Å, 1 Cu at 2.03 Å, 1 Ba at 2.82 Å
Volume 266.1 Å³ per formula unit, formation energy -5361 kJ/mol

Mn7SnN6
Space group P2_1/c (No. 14), 56 atoms in the conventional cell
Cell: a = 11.832 Å, b = 9.879 Å, c = 5.650 Å, β = 90.03 °
Mn ×4 at 0.4515 0.1018 0.6600; neighbours 4 N at 1.95–2.16 Å, 2 Mn at 2.61–2.75 Å
Mn ×4 at 0.9512 0.3981 0.8405; neighbours 4 N at 1.95–2.16 Å, 2 Mn at 2.61–2.75 Å
Mn ×4 at 0.0810 0.6366 0.6666; neighbours 4 N at 1.95–2.06 Å, 2 Mn at 2.53–2.61 Å
Mn ×4 at 0.5812 0.8631 0.8330; neighbours 4 N at 1.95–2.06 Å, 2 Mn at 2.53–2.61 Å
Mn ×4 at 0.3478 0.7109 0.9947; neighbours 4 N at 1.95–2.12 Å, 2 Mn at 2.62–2.75 Å
Mn ×4 at 0.8479 0.7889 0.5046; neighbours 4 N at 1.95–2.12 Å, 2 Mn at 2.62–2.75 Å
Mn ×4 at 0.2499 0.0003 0.3027; neighbours 4 N at 1.88–1.92 Å, 4 Mn at 2.53–2.62 Å, 1 Sn at 2.61 Å
Sn ×4 at 0.2504 0.9992 0.8416; neighbours 1 Mn at 2.61 Å, 2 N at 2.74–2.77 Å
N ×4 at 0.2490 0.8145 0.2037; neighbours 4 Mn at 1.92–2.06 Å, 1 Sn at 2.74 Å
N ×4 at 0.7490 0.6864 0.2943; neighbours 4 Mn at 1.92–2.06 Å, 1 Sn at 2.77 Å
N ×4 at 0.0098 0.7615 0.9109; neighbours 5 Mn at 1.95–2.16 Å
N ×4 at 0.5096 0.7385 0.5885; neighbours 5 Mn at 1.95–2.16 Å
N ×4 at 0.0977 0.4845 0.8927; neighbours 5 Mn at 1.88–2.12 Å
N ×4 at 0.5978 0.0153 0.6072; neighbours 5 Mn at 1.88–2.12 Å
Volume 165.1 Å³ per formula unit, formation energy -105 kJ/mol

---

## Crystal structures of CuVO2 (±0.6 kcal/mol)

A) R-3m, 44.8 Å³ per formula unit, relative energy 0.0 kcal/mol; a = 3.006 Å, c = 17.160 Å
   V (0.333, 0.667, 0.667): 6 O at 2.01 Å
   Cu (0.667, 0.333, 0.833): 2 O at 1.84 Å
   O (0.667, 0.333, 0.726): 1 Cu at 1.84 Å, 3 V at 2.01 Å

B) P6_3/mmc, 44.8 Å³ per formula unit, relative energy 0.0 kcal/mol; a = 3.006 Å, c = 11.440 Å
   V (0.000, 0.000, 0.500): 6 O at 2.01 Å
   Cu (0.333, 0.667, 0.250): 2 O at 1.84 Å
   O (0.333, 0.667, 0.089): 1 Cu at 1.84 Å, 3 V at 2.01 Å

---

## Relaxed crystal structures (±0.05 eV per atom)

### MgCuVO4
Space group Cmcm (No. 63), 28 atoms in the conventional cell
Cell: a = 5.666 Å, b = 8.675 Å, c = 6.241 Å
Mg ×4 at 0.5000 0.5000 0.0000; neighbours 6 O at 2.08–2.11 Å
V ×4 at 0.5000 0.1454 0.7500; neighbours 4 O at 1.69–1.77 Å, 1 Cu at 2.65 Å
Cu ×4 at 0.5000 0.8401 0.7500; neighbours 4 O at 1.97–2.15 Å, 1 V at 2.65 Å
O ×8 at 0.7533 0.0254 0.7500; neighbours 1 V at 1.77 Å, 2 Mg at 2.11 Å, 1 Cu at 2.15 Å
O ×8 at 0.5000 0.2610 0.9677; neighbours 1 V at 1.69 Å, 1 Cu at 1.97 Å, 1 Mg at 2.08 Å
Volume 76.7 Å³ per formula unit, formation energy -15.79 eV per formula unit

### Sm4PtCd
Space group F-43m (No. 216), 96 atoms in the conventional cell
Cell: a = 13.806 Å
Sm ×16 at 0.1017 0.1017 0.1017; neighbours 3 Pt at 2.88 Å, 3 Cd at 3.42 Å, 9 Sm at 3.54–3.97 Å
Sm ×24 at 0.9414 0.2500 0.2500; neighbours 2 Pt at 2.87 Å, 2 Cd at 3.52 Å, 10 Sm at 3.64–3.74 Å
Sm ×24 at 0.3143 0.5000 0.5000; neighbours 2 Cd at 3.33 Å, 2 Pt at 3.54 Å, 10 Sm at 3.54–3.65 Å
Cd ×16 at 0.3295 0.3295 0.3295; neighbours 3 Cd at 3.11 Å, 9 Sm at 3.33–3.52 Å
Pt ×16 at 0.8930 0.8930 0.8930; neighbours 9 Sm at 2.87–3.54 Å
Volume 164.5 Å³ per formula unit, formation energy -3.38 eV per formula unit

### MgSn2
Space group Cm (No. 8), 12 atoms in the conventional cell
Cell: a = 14.042 Å, b = 3.378 Å, c = 6.399 Å, β = 104.85 °
Mg ×2 at 0.8399 0.5000 0.4166; neighbours 8 Sn at 3.09–3.33 Å, 4 Mg at 3.38–3.42 Å
Mg ×2 at 0.6600 0.0000 0.5807; neighbours 8 Sn at 3.10–3.32 Å, 4 Mg at 3.38–3.42 Å
Sn ×2 at 0.6776 0.0000 0.1083; neighbours 4 Mg at 3.10–3.32 Å, 8 Sn at 3.23–3.38 Å
Sn ×2 at 0.9950 0.0000 0.2483; neighbours 4 Mg at 3.16–3.20 Å, 8 Sn at 3.17–3.38 Å
Sn ×2 at 0.5052 0.5000 0.7585; neighbours 8 Sn at 3.17–3.38 Å, 4 Mg at 3.18–3.23 Å
Sn ×2 at 0.8224 0.5000 0.8876; neighbours 4 Mg at 3.09–3.33 Å, 8 Sn at 3.23–3.38 Å
Volume 73.4 Å³ per formula unit, formation energy -0.09 eV per formula unit

---

## Relaxed crystal structure (±0.03 eV per atom)

LiCuVO4
Space group C2/m (No. 12), 28 atoms in the conventional cell
Cell: a = 11.704 Å, b = 5.678 Å, c = 4.965 Å, β = 94.99 °
Li ×2; neighbours 6 O at 2.11–2.32 Å
Li ×2; neighbours 4 O at 2.08 Å
V ×4; neighbours 4 O at 1.66–1.81 Å
Cu ×4; neighbours 4 O at 1.95 Å
O ×8; neighbours 1 V at 1.66 Å, 2 Li at 2.08–2.11 Å
O ×4; neighbours 1 V at 1.81 Å, 2 Cu at 1.95 Å
O ×4; neighbours 1 V at 1.79 Å, 2 Cu at 1.96 Å, 1 Li at 2.32 Å
Volume 82.2 Å³ per formula unit, formation energy -13.40 eV per formula unit

---

## Crystal structures of Cu3V2O8 (±7 meV/atom)

a) P2_1/c, 146.9 Å³ per formula unit, relative energy 0 meV/atom; a = 6.228 Å, b = 7.961 Å, c = 6.363 Å, β = 111.4 °
   V (0.752, 0.382, 0.642): 4 O at 1.67–1.79 Å
   Cu (0.236, 0.245, 0.108): 5 O at 1.92–2.28 Å
   Cu (0.500, 0.000, 0.500): 4 O at 1.91–1.96 Å
   O (0.731, 0.991, 0.357): 1 V at 1.74 Å, 2 Cu at 1.96–1.98 Å
   O (0.251, 0.498, 0.574): 1 V at 1.67 Å, 1 Cu at 1.95 Å
   O (0.996, 0.727, 0.262): 1 V at 1.70 Å, 2 Cu at 1.92–2.28 Å
   O (0.515, 0.239, 0.536): 1 V at 1.79 Å, 2 Cu at 1.91–1.96 Å
b) P-1, 153.0 Å³ per formula unit, relative energy 4 meV/atom; a = 5.087 Å, b = 5.367 Å, c = 6.493 Å, α = 68.4 °, β = 86.9 °, γ = 68.8 °
   V (0.631, 0.652, 0.217): 4 O at 1.66–1.77 Å
   Cu (0.731, 0.805, 0.673): 5 O at 1.92–2.29 Å
   Cu (0.000, 0.000, 0.000): 4 O at 1.90–1.97 Å
   O (0.623, 0.856, 0.377): 1 V at 1.75 Å, 2 Cu at 1.92–1.98 Å
   O (0.773, 0.800, 0.967): 1 V at 1.77 Å, 2 Cu at 1.90–1.92 Å
   O (0.691, 0.363, 0.829): 1 V at 1.72 Å, 2 Cu at 1.97–2.29 Å
   O (0.858, 0.321, 0.353): 1 V at 1.66 Å, 1 Cu at 1.97 Å

---

## Crystal structures of Cu3V2H6O11 (±14 kJ/mol)

a) P-1, 221.2 Å³ per formula unit, relative energy 1.9 kJ/mol
   V: 4 O at 1.66–1.78 Å
   Cu: 6 O at 1.91–2.44 Å
   H: 1 O at 0.97–0.99 Å
   O: 0 to 2 V at 1.66–1.78 Å, 0 to 2 H at 0.97–0.99 Å, 0 to 3 Cu at 1.91–2.44 Å

b) Cc, 221.8 Å³ per formula unit, relative energy 0.8 kJ/mol
   V: 4 O at 1.65–1.78 Å
   Cu: 5 to 6 O at 1.92–2.36 Å
   H: 1 O at 0.97–0.99 Å
   O: 0 to 2 V at 1.65–1.78 Å, 0 to 3 Cu at 1.92–2.36 Å, 0 to 2 H at 0.97–0.99 Å

c) P1, 220.4 Å³ per formula unit, relative energy 0.0 kJ/mol
   V: 4 O at 1.65–1.77 Å
   Cu: 6 O at 1.91–2.44 Å
   H: 1 O at 0.97–0.99 Å
   O: 0 to 2 H at 0.97–0.99 Å, 0 to 3 Cu at 1.91–2.44 Å, 0 to 2 V at 1.65–1.77 Å

---

## Crystal structures of MgCu2V2O6 (±1.7 kcal/mol)

a) P-1, 130.1 Å³ per formula unit, energy above the lowest 0.0 kcal/mol; a = 5.072 Å, b = 5.190 Å, c = 5.947 Å, α = 72.7 °, β = 85.1 °, γ = 60.8 °
   Mg: 6 O at 2.04–2.09 Å
   V: 6 O at 1.73–2.06 Å, 1 V at 2.87 Å
   Cu: 2 O at 1.83 Å
   O: 2 V at 1.73–2.06 Å, 1 Mg at 2.04–2.09 Å, 0 to 1 Cu at 1.83 Å

b) P-1, 114.2 Å³ per formula unit, energy above the lowest 10.2 kcal/mol; a = 5.064 Å, b = 5.078 Å, c = 5.737 Å, α = 91.4 °, β = 114.3 °, γ = 118.0 °
   Mg: 6 O at 2.03–2.09 Å
   V: 6 O at 1.77–2.22 Å
   Cu: 3 O at 1.97–2.00 Å
   O: 2 V at 1.77–2.22 Å, 1 Cu at 1.97–2.00 Å, 1 Mg at 2.03–2.09 Å

c) P1, 112.3 Å³ per formula unit, energy above the lowest 14.5 kcal/mol; a = 5.098 Å, b = 5.171 Å, c = 5.601 Å, α = 63.6 °, β = 65.3 °, γ = 61.7 °
   Mg: 6 O at 1.98–2.29 Å
   V: 6 O at 1.76–2.17 Å, 1 V at 2.70 Å
   Cu: 3 O at 1.95–2.03 Å
   O: 2 V at 1.76–2.17 Å, 1 Cu at 1.95–2.03 Å, 1 Mg at 1.98–2.29 Å